Mixtures of solids and their lowest-energy products at 0 K (computed, from a machine-learned potential)

4 AsCl3 + 5 W ⟶ 2 WAs2 + 3 WCl4   -171 ± 40 kJ/mol
Ag2Te + Pb ⟶ 2 Ag + PbTe   -34 ± 15 kJ/mol